Relaxed crystal structures (calculated, ±1.2 kcal/mol per atom)

### TaZn2
Space group P6_3/mmc (No. 194), 12 atoms in the conventional cell
Cell: a = 5.018 Å, c = 8.104 Å
Ta ×4 at 0.3333 0.6667 0.4322; neighbours 12 Zn at 2.91–2.95 Å, 4 Ta at 2.95–3.10 Å
Zn ×2 at 0.0000 0.0000 0.5000; neighbours 6 Zn at 2.52 Å, 6 Ta at 2.95 Å
Zn ×6 at 0.8277 0.1723 0.2500; neighbours 6 Zn at 2.42–2.59 Å, 6 Ta at 2.91–2.93 Å
Volume 44.2 Å³ per formula unit, formation energy -8 kcal/mol

### TaZn3
Space group Pm-3m (No. 221), 4 atoms in the conventional cell
Cell: a = 3.906 Å
Ta ×1 at 0.0000 0.0000 0.0000; neighbours 12 Zn at 2.76 Å, 6 Ta at 3.91 Å
Zn ×3 at 0.0000 0.5000 0.5000; neighbours 8 Zn at 2.76 Å, 4 Ta at 2.76 Å
Volume 59.6 Å³ per formula unit, formation energy -9 kcal/mol

### TaZn2
Space group P6_3/mmc (No. 194), 24 atoms in the conventional cell
Cell: a = 5.008 Å, c = 16.265 Å
Ta ×4 at 0.0000 0.0000 0.0911; neighbours 12 Zn at 2.91–2.95 Å, 4 Ta at 2.96–3.08 Å
Ta ×4 at 0.3333 0.6667 0.8437; neighbours 12 Zn at 2.92 Å, 4 Ta at 3.05–3.08 Å
Zn ×6 at 0.1607 0.3213 0.2500; neighbours 6 Zn at 2.41–2.59 Å, 6 Ta at 2.93 Å
Zn ×6 at 0.5000 0.0000 0.0000; neighbours 6 Zn at 2.50–2.52 Å, 6 Ta at 2.91 Å
Zn ×4 at 0.3333 0.6667 0.1269; neighbours 6 Zn at 2.50–2.52 Å, 6 Ta at 2.93–2.95 Å
Volume 44.2 Å³ per formula unit, formation energy -8 kcal/mol